# Crystal structures (calculated, machine-learned potential, ±0.05 eV/atom)

YH3
Space group P6_3/mmc (No. 194), 8 atoms in the conventional cell
Cell: a = 3.638 Å, c = 6.556 Å
Y ×2 at 0.3333 0.6667 0.2500
H ×2 at 0.0000 0.0000 0.7500
H ×4 at 0.6667 0.3333 0.0928
Volume 37.6 Å³ per formula unit, formation energy -0.683 eV/atom
Same arrangement of atoms: PuF3, BiF3, GdH3, PuH3

YbH2
Space group Fm-3m (No. 225), 12 atoms in the conventional cell
Cell: a = 5.263 Å
Yb ×4 at 0.0000 0.5000 0.5000
H ×8 at 0.7500 0.2500 0.2500
Volume 36.4 Å³ per formula unit, formation energy -0.578 eV/atom
Same arrangement of atoms: ZrO2, Cs2Se, Rb2Se, Rb2S

YbH3
Space group Fm-3m (No. 225), 16 atoms in the conventional cell
Cell: a = 5.001 Å
Yb ×4 at 0.5000 0.0000 0.5000
H ×8 at 0.2500 0.2500 0.7500
H ×4 at 0.0000 0.0000 0.5000
Volume 31.3 Å³ per formula unit, formation energy -0.438 eV/atom

ZnH6
Space group P1 (No. 1), 28 atoms in the conventional cell
Cell: a = 4.717 Å, b = 5.271 Å, c = 13.589 Å, α = 90.13 °, β = 90.01 °, γ = 90.00 °
Zn ×1 at 0.3352 0.7501 0.2499
Zn ×1 at 0.8354 0.2494 0.7503
Zn ×1 at 0.3353 0.2500 0.7501
Zn ×1 at 0.8353 0.7508 0.2501
H ×1 at 0.5850 0.9153 0.1834
H ×1 at 0.0855 0.0761 0.8135
H ×1 at 0.5854 0.0831 0.6839
H ×1 at 0.0856 0.9257 0.3129
H ×1 at 0.1209 0.0387 0.0413
H ×1 at 0.6171 0.9475 0.9563
H ×1 at 0.1215 0.9584 0.5406
H ×1 at 0.6192 0.0551 0.4574
H ×1 at 0.0852 0.5751 0.1872
H ×1 at 0.5854 0.4163 0.8165
H ×1 at 0.0852 0.4232 0.6869
H ×1 at 0.5852 0.5855 0.3166
H ×1 at 0.1207 0.4616 0.4583
H ×1 at 0.6202 0.5525 0.5444
H ×1 at 0.1202 0.5406 0.9588
H ×1 at 0.6171 0.4448 0.0434
H ×1 at 0.0458 0.6396 0.9296
H ×1 at 0.5464 0.3444 0.0728
H ×1 at 0.0438 0.3635 0.4294
H ×1 at 0.5460 0.6526 0.5732
H ×1 at 0.0449 0.1383 0.0698
H ×1 at 0.5460 0.8467 0.9269
H ×1 at 0.0411 0.8614 0.5688
H ×1 at 0.5454 0.1538 0.4279
Volume 84.5 Å³ per formula unit, formation energy 0.097 eV/atom

# Crystal structure

### ZrH
Space group P4_2/mmc (No. 131), 4 atoms in the conventional cell
Cell: a = 3.236 Å, c = 4.906 Å
Zr ×2 at 0.5000 0.0000 0.5000; neighbours 4 H at 2.03 Å
H ×2 at 0.0000 0.0000 0.2500; neighbours 4 Zr at 2.03 Å
Volume 25.7 Å³ per formula unit, formation energy -0.468 eV/atom